# Crystal structures (calculated, machine-learned potential, ±1.2 kcal/mol per atom)

### Mg2Sn2O5
Space group Pbam (No. 55), 18 atoms in the conventional cell
Cell: a = 5.427 Å, b = 10.290 Å, c = 3.902 Å
Mg ×4 at 0.6370 0.3895 0.5000; neighbours 6 O at 2.04–2.38 Å
Sn ×4 at 0.6573 0.1097 0.0000; neighbours 5 O at 2.03–2.18 Å, 1 Sn at 2.83 Å
O ×2 at 0.0000 0.0000 0.0000; neighbours 2 Sn at 2.18 Å, 4 Mg at 2.38 Å
O ×4 at 0.7011 0.7945 0.0000; neighbours 2 Sn at 2.05–2.18 Å, 2 Mg at 2.35 Å
O ×4 at 0.7380 0.6002 0.5000; neighbours 2 Sn at 2.03 Å, 2 Mg at 2.04–2.24 Å
Volume 108.9 Å³ per formula unit, formation energy -400 kcal/mol

### Tl3Al2P3O12
Space group Pnma (No. 62), 80 atoms in the conventional cell
Cell: a = 6.092 Å, b = 17.739 Å, c = 10.369 Å
Al ×8 at 0.2612 0.5826 0.9169; neighbours 5 O at 1.78–1.90 Å
Tl ×4 at 0.2264 0.7500 0.6440; neighbours 6 O at 2.93–3.01 Å
Tl ×8 at 0.2695 0.1421 0.8410; neighbours 5 O at 2.71–3.10 Å
P ×4 at 0.2680 0.2500 0.5048; neighbours 4 O at 1.52–1.55 Å
P ×8 at 0.2513 0.5399 0.6271; neighbours 4 O at 1.52–1.54 Å
O ×4 at 0.0586 0.2500 0.5858; neighbours 1 P at 1.53 Å, 3 Tl at 2.71–2.95 Å
O ×4 at 0.4775 0.2500 0.5852; neighbours 1 P at 1.52 Å, 3 Tl at 2.72–2.98 Å
O ×8 at 0.2333 0.6824 0.9103; neighbours 1 P at 1.55 Å, 1 Al at 1.78 Å, 1 Tl at 3.01 Å
O ×8 at 0.0692 0.5966 0.5943; neighbours 1 P at 1.54 Å, 1 Al at 1.90 Å, 2 Tl at 2.92 Å
O ×8 at 0.4584 0.5735 0.5694; neighbours 1 P at 1.52 Å, 1 Al at 1.86 Å, 1 Tl at 3.00 Å
O ×8 at 0.2680 0.5279 0.7725; neighbours 1 P at 1.53 Å, 1 Al at 1.78 Å, 1 Tl at 3.10 Å
O ×8 at 0.2001 0.4622 0.5698; neighbours 1 P at 1.53 Å, 1 Al at 1.79 Å
Volume 280.1 Å³ per formula unit, formation energy -1145 kcal/mol

### K5SnSb3
Space group P2_1/c (No. 14), 36 atoms in the conventional cell
Cell: a = 9.721 Å, b = 8.624 Å, c = 18.683 Å, β = 121.28 °
K ×4 at 0.8368 0.1636 0.2586; neighbours 4 Sb at 3.46 Å, 7 K at 3.78–4.19 Å, 1 Sn at 4.09 Å
K ×4 at 0.1587 0.1748 0.5794; neighbours 4 Sb at 3.46–3.65 Å, 8 K at 3.73–4.24 Å
K ×4 at 0.1076 0.0058 0.9114; neighbours 6 Sb at 3.57–4.12 Å, 8 K at 3.78–4.75 Å, 2 Sn at 3.80–3.87 Å
K ×4 at 0.2571 0.5173 0.9234; neighbours 4 Sb at 3.49–3.71 Å, 8 K at 3.88–4.61 Å, 2 Sn at 4.00–4.02 Å
K ×4 at 0.5469 0.9970 0.7427; neighbours 6 Sb at 3.50–4.27 Å, 2 Sn at 3.73–4.11 Å, 8 K at 3.73–4.67 Å
Sn ×4 at 0.4886 0.3569 0.4132; neighbours 4 Sb at 2.82–2.90 Å, 7 K at 3.73–4.11 Å
Sb ×4 at 0.7663 0.2601 0.9193; neighbours 1 Sn at 2.83 Å, 8 K at 3.46–4.04 Å
Sb ×4 at 0.4848 0.1902 0.0652; neighbours 2 Sn at 2.89 Å, 8 K at 3.46–4.12 Å
Sb ×4 at 0.1940 0.2652 0.2718; neighbours 1 Sn at 2.82 Å, 8 K at 3.46–4.27 Å
Volume 334.7 Å³ per formula unit, formation energy -106 kcal/mol

### KCd6H4C12ClO26
Space group P1 (No. 1), 50 atoms in the conventional cell
Cell: a = 8.584 Å, b = 9.582 Å, c = 10.184 Å, α = 94.56 °, β = 113.62 °, γ = 116.38 °
K ×1 at 0.0323 0.1071 0.9812; neighbours 4 H at 2.50–2.57 Å, 7 O at 2.61–2.94 Å
Cd ×1 at 0.0791 0.7630 0.2647; neighbours 5 O at 2.16–2.46 Å, 1 Cl at 2.87 Å
Cd ×1 at 0.8614 0.1505 0.2992; neighbours 6 O at 2.23–2.35 Å
Cd ×1 at 0.5867 0.3853 0.2546; neighbours 6 O at 2.20–2.36 Å
Cd ×1 at 0.4719 0.6820 0.7459; neighbours 6 O at 2.19–2.41 Å, 1 Cl at 3.06 Å
Cd ×1 at 0.0861 0.7971 0.7157; neighbours 6 O at 2.28–2.39 Å
Cd ×1 at 0.9505 0.3309 0.7267; neighbours 6 O at 2.24–2.42 Å
H ×1 at 0.0997 0.0125 0.2123; neighbours 1 K at 2.53 Å
H ×1 at 0.9903 0.9518 0.1668; neighbours 1 K at 2.54 Å
H ×1 at 0.8569 0.8012 0.8398; neighbours 1 K at 2.57 Å
H ×1 at 0.8293 0.8373 0.7785; neighbours 1 K at 2.50 Å
C ×1 at 0.0441 0.5009 0.0433; neighbours 2 O at 1.25 Å, 1 C at 1.55 Å
C ×1 at 0.6337 0.5938 0.0337; neighbours 2 O at 1.24–1.27 Å, 1 C at 1.55 Å
C ×1 at 0.3284 0.3498 0.3910; neighbours 2 O at 1.25 Å, 1 C at 1.56 Å
C ×1 at 0.4472 0.0447 0.0368; neighbours 2 O at 1.23–1.27 Å, 1 C at 1.54 Å
C ×1 at 0.5743 0.9805 0.6097; neighbours 2 O at 1.25–1.26 Å, 1 C at 1.56 Å
C ×1 at 0.9407 0.9141 0.4416; neighbours 2 O at 1.24–1.27 Å, 1 C at 1.54 Å
C ×1 at 0.9695 0.0312 0.5740; neighbours 2 O at 1.24–1.26 Å, 1 C at 1.54 Å
C ×1 at 0.5190 0.0742 0.4976; neighbours 2 O at 1.25 Å, 1 C at 1.56 Å
C ×1 at 0.5426 0.9738 0.9742; neighbours 2 O at 1.24–1.26 Å, 1 C at 1.54 Å
C ×1 at 0.5395 0.4919 0.5158; neighbours 2 O at 1.25–1.26 Å, 1 C at 1.56 Å
C ×1 at 0.4104 0.4580 0.9529; neighbours 2 O at 1.24–1.27 Å, 1 C at 1.55 Å
C ×1 at 0.0417 0.6311 0.9625; neighbours 2 O at 1.24–1.27 Å, 1 C at 1.55 Å
Cl ×1 at 0.0874 0.5505 0.4474; neighbours 2 O at 1.55–1.57 Å, 2 Cd at 2.87–3.06 Å
O ×1 at 0.1291 0.5946 0.6143; neighbours 1 Cl at 1.57 Å, 2 Cd at 2.36 Å
O ×1 at 0.0687 0.7577 0.0341; neighbours 1 C at 1.24 Å, 1 Cd at 2.31 Å
O ×1 at 0.7231 0.0246 0.0502; neighbours 1 C at 1.24 Å, 1 Cd at 2.26 Å, 1 K at 2.81 Å
O ×1 at 0.3549 0.9984 0.3786; neighbours 1 C at 1.25 Å, 1 Cd at 2.16 Å
O ×1 at 0.0861 0.5390 0.1787; neighbours 1 C at 1.25 Å, 1 Cd at 2.29 Å
O ×1 at 0.7446 0.5819 0.1547; neighbours 1 C at 1.27 Å, 2 Cd at 2.28–2.36 Å
O ×1 at 0.8367 0.9070 0.3113; neighbours 1 C at 1.24 Å, 1 Cd at 2.26 Å
O ×1 at 0.4560 0.8279 0.5702; neighbours 1 C at 1.26 Å, 1 Cd at 2.36 Å
O ×1 at 0.3601 0.3499 0.0120; neighbours 1 C at 1.24 Å, 1 Cd at 2.33 Å, 1 K at 2.61 Å
O ×1 at 0.5561 0.1367 0.1729; neighbours 1 C at 1.27 Å, 2 Cd at 2.32–2.35 Å
O ×1 at 0.1933 0.3009 0.4255; neighbours 1 C at 1.25 Å, 1 Cd at 2.23 Å
O ×1 at 0.5582 0.5414 0.6411; neighbours 1 C at 1.25 Å, 1 Cd at 2.19 Å
O ×1 at 0.0276 0.8343 0.4751; neighbours 1 C at 1.27 Å, 2 Cd at 2.39–2.46 Å
O ×1 at 0.9328 0.1426 0.5458; neighbours 1 C at 1.26 Å, 2 Cd at 2.35–2.38 Å
O ×1 at 0.3088 0.2966 0.2655; neighbours 1 C at 1.25 Å, 1 Cd at 2.20 Å, 1 K at 2.67 Å
O ×1 at 0.6772 0.5473 0.4822; neighbours 1 C at 1.26 Å, 1 Cd at 2.30 Å
O ×1 at 0.4246 0.8675 0.8454; neighbours 1 C at 1.26 Å, 2 Cd at 2.24–2.38 Å
O ×1 at 0.6905 0.7031 0.9774; neighbours 1 C at 1.24 Å, 1 Cd at 2.27 Å
O ×1 at 0.6431 0.2242 0.5329; neighbours 1 C at 1.26 Å, 1 Cd at 2.24 Å
O ×1 at 0.0250 0.0061 0.6977; neighbours 1 C at 1.24 Å, 1 Cd at 2.29 Å, 1 K at 2.94 Å
O ×1 at 0.2979 0.4699 0.8336; neighbours 1 C at 1.27 Å, 2 Cd at 2.34–2.41 Å
O ×1 at 0.0142 0.5987 0.8285; neighbours 1 C at 1.27 Å, 2 Cd at 2.28–2.42 Å
O ×1 at 0.7330 0.0658 0.7311; neighbours 1 C at 1.25 Å, 1 Cd at 2.41 Å, 1 K at 2.63 Å
O ×1 at 0.2764 0.0088 0.9501; neighbours 1 C at 1.23 Å, 1 Cd at 2.38 Å, 1 K at 2.76 Å
O ×1 at 0.0051 0.3693 0.9681; neighbours 1 C at 1.25 Å, 1 Cd at 2.28 Å, 1 K at 2.63 Å
O ×1 at 0.8791 0.3915 0.3570; neighbours 1 Cl at 1.55 Å, 2 Cd at 2.26 Å
Volume 652.9 Å³ per formula unit, formation energy -1326 kcal/mol

* * *

### Nd2Si2O7
Space group P2_1/c (No. 14), 44 atoms in the conventional cell
Cell: a = 6.628 Å, b = 6.686 Å, c = 12.709 Å, β = 108.47 °
Nd ×4 at 0.8613 0.3152 0.1579; neighbours 10 O at 2.42–3.16 Å
Nd ×4 at 0.5303 0.1055 0.8606; neighbours 8 O at 2.32–2.61 Å
Si ×4 at 0.2947 0.4264 0.1068; neighbours 4 O at 1.60–1.66 Å
Si ×4 at 0.1041 0.1740 0.9147; neighbours 4 O at 1.60–1.65 Å
O ×4 at 0.3388 0.6091 0.0361; neighbours 1 Si at 1.60 Å, 2 Nd at 2.32–2.45 Å
O ×4 at 0.1955 0.3259 0.8420; neighbours 1 Si at 1.61 Å, 3 Nd at 2.43–2.83 Å
O ×4 at 0.8789 0.0813 0.8434; neighbours 1 Si at 1.60 Å, 3 Nd at 2.39–3.16 Å
O ×4 at 0.2113 0.4977 0.2078; neighbours 1 Si at 1.62 Å, 3 Nd at 2.47–2.86 Å
O ×4 at 0.0973 0.2129 0.5288; neighbours 2 Si at 1.65 Å, 1 Nd at 2.61 Å
O ×4 at 0.2772 0.5080 0.4507; neighbours 1 Si at 1.63 Å, 3 Nd at 2.42–2.48 Å
O ×4 at 0.4987 0.2182 0.6642; neighbours 1 Si at 1.63 Å, 3 Nd at 2.44–2.61 Å
Volume 133.6 Å³ per formula unit, formation energy −907 kcal/mol

---

### Li2Ni5P4O16
Space group P-1 (No. 2), 27 atoms in the conventional cell
Cell: a = 5.029 Å, b = 7.734 Å, c = 7.820 Å, α = 108.87 °, β = 92.10 °, γ = 100.96 °
Li ×2 at 0.5971 0.0489 0.3156; neighbours 5 O at 2.05–2.47 Å
Ni ×2 at 0.0894 0.2506 0.7777; neighbours 6 O at 1.96–2.18 Å
Ni ×1 at 0.0000 0.0000 0.0000; neighbours 6 O at 2.04–2.11 Å
Ni ×2 at 0.6372 0.4049 0.6769; neighbours 5 O at 1.91–2.12 Å
P ×2 at 0.8563 0.7944 0.5712; neighbours 4 O at 1.49–1.58 Å
P ×2 at 0.3867 0.7025 0.9566; neighbours 4 O at 1.52–1.55 Å
O ×2 at 0.6948 0.7794 0.0183; neighbours 1 P at 1.55 Å, 2 Ni at 2.00–2.11 Å
O ×2 at 0.2451 0.6827 0.1241; neighbours 1 P at 1.55 Å, 2 Ni at 1.96–2.00 Å
O ×2 at 0.8987 0.9752 0.7370; neighbours 1 P at 1.54 Å, 2 Ni at 2.04–2.08 Å, 1 Li at 2.47 Å
O ×2 at 0.1186 0.7704 0.4794; neighbours 1 P at 1.54 Å, 1 Li at 2.05 Å, 2 Ni at 2.12–2.18 Å
O ×2 at 0.6598 0.8263 0.4278; neighbours 1 P at 1.58 Å, 2 Ni at 2.01–2.08 Å, 2 Li at 2.24–2.46 Å
O ×2 at 0.7292 0.1638 0.1151; neighbours 1 P at 1.52 Å, 1 Ni at 2.07 Å, 1 Li at 2.11 Å
O ×2 at 0.3379 0.5054 0.8141; neighbours 1 P at 1.54 Å, 2 Ni at 2.01–2.05 Å
O ×2 at 0.2762 0.3710 0.3819; neighbours 1 P at 1.49 Å, 1 Ni at 1.91 Å
Volume 281.0 Å³ per formula unit, formation energy −1322 kcal/mol

---

### CePtBi
Space group F-43m (No. 216), 12 atoms in the conventional cell
Cell: a = 6.803 Å
Ce ×4 at 0.7500 0.2500 0.7500; neighbours 4 Pt at 2.95 Å, 6 Bi at 3.40 Å, 12 Ce at 4.81 Å
Bi ×4 at 0.7500 0.2500 0.2500; neighbours 4 Pt at 2.95 Å, 6 Ce at 3.40 Å
Pt ×4 at 0.0000 0.0000 0.0000; neighbours 4 Bi at 2.95 Å, 4 Ce at 2.95 Å
Volume 78.7 Å³ per formula unit, formation energy −74 kcal/mol
Same arrangement of atoms: YPtSb, DyPtSb, LaNiSb, DyAuPb

---

### Mg6YFeO8
Space group P4/mmm (No. 123), 16 atoms in the conventional cell
Cell: a = 4.324 Å, c = 8.677 Å
Y ×1 at 0.0000 0.0000 0.0000; neighbours 6 O at 2.16–2.27 Å
Mg ×1 at 0.0000 0.0000 0.5000; neighbours 6 O at 2.07–2.16 Å
Mg ×1 at 0.5000 0.5000 0.5000; neighbours 6 O at 2.03–2.16 Å
Mg ×4 at 0.5000 0.0000 0.7388; neighbours 6 O at 2.07–2.27 Å
Fe ×1 at 0.5000 0.5000 0.0000; neighbours 6 O at 2.16–2.30 Å
O ×2 at 0.0000 0.0000 0.7380; neighbours 5 Mg at 2.07–2.16 Å, 1 Y at 2.27 Å
O ×2 at 0.5000 0.5000 0.7344; neighbours 5 Mg at 2.03–2.16 Å, 1 Fe at 2.30 Å
O ×2 at 0.5000 0.0000 0.0000; neighbours 2 Fe at 2.16 Å, 2 Y at 2.16 Å, 2 Mg at 2.27 Å
O ×2 at 0.5000 0.0000 0.5000; neighbours 6 Mg at 2.07–2.16 Å
Volume 162.3 Å³ per formula unit, formation energy −1043 kcal/mol
Same arrangement of atoms: Mg6CdCrO8, Mg6ZnMnO8, Mg6CdNiO8, Mg6ZnCdO8

---

### Na4XeO12
Space group P1 (No. 1), 68 atoms in the conventional cell
Cell: a = 7.673 Å, b = 8.914 Å, c = 19.220 Å, α = 90.04 °, β = 90.14 °, γ = 90.05 °
Na: neighbours 6 to 8 O at 2.25–3.04 Å
Xe: neighbours 2 O at 2.09 Å
O: neighbours 0 to 2 O at 1.21–1.35 Å, 0 to 5 Na at 2.25–3.04 Å, 0 to 1 Xe at 2.09 Å
Volume 328.7 Å³ per formula unit, formation energy −177 kcal/mol

---

### Co3O4F2
Space group P-1 (No. 2), 18 atoms in the conventional cell
Cell: a = 4.384 Å, b = 5.259 Å, c = 7.297 Å, α = 86.29 °, β = 87.44 °, γ = 86.72 °
Co ×2 at 0.4794 0.1569 0.8251; neighbours 5 O at 1.82–1.89 Å, 1 F at 2.00 Å
Co ×1 at 0.5000 0.5000 0.5000; neighbours 4 O at 1.84–1.86 Å, 2 F at 2.00 Å
Co ×1 at 0.0000 0.0000 0.5000; neighbours 2 F at 1.83 Å, 4 O at 1.84–1.90 Å
Co ×2 at 0.9837 0.3147 0.1630; neighbours 3 O at 1.81–1.86 Å, 3 F at 1.98–2.03 Å
O ×2 at 0.8021 0.0291 0.2733; neighbours 3 Co at 1.82–1.90 Å
O ×2 at 0.6932 0.2081 0.6004; neighbours 3 Co at 1.84–1.86 Å
O ×2 at 0.6966 0.8711 0.9351; neighbours 3 Co at 1.81–1.89 Å
O ×2 at 0.6999 0.5320 0.2703; neighbours 3 Co at 1.83–1.88 Å
F ×2 at 0.8078 0.7185 0.5960; neighbours 3 Co at 1.83–2.01 Å
F ×2 at 0.7917 0.3702 0.9226; neighbours 3 Co at 1.98–2.03 Å
Volume 83.7 Å³ per formula unit, formation energy −274 kcal/mol

---

### Li3FeF5
Space group Pnma (No. 62), 36 atoms in the conventional cell
Cell: a = 6.472 Å, b = 7.630 Å, c = 7.868 Å
Li ×8 at 0.4802 0.0755 0.2719; neighbours 4 F at 1.85–1.95 Å
Li ×4 at 0.7083 0.2500 0.0325; neighbours 5 F at 1.89–2.00 Å
Fe ×4 at 0.7715 0.2500 0.6034; neighbours 6 F at 1.98–2.17 Å
F ×4 at 0.4933 0.7500 0.5492; neighbours 3 Li at 1.94 Å, 1 Fe at 2.09 Å
F ×4 at 0.5907 0.2500 0.8123; neighbours 1 Li at 1.89 Å, 2 Fe at 2.02–2.17 Å
F ×4 at 0.5797 0.7500 0.8841; neighbours 3 Li at 1.85–1.98 Å, 1 Fe at 1.98 Å
F ×8 at 0.7192 0.4822 0.1495; neighbours 3 Li at 1.85–2.00 Å, 1 Fe at 2.08 Å
Volume 97.1 Å³ per formula unit, formation energy −601 kcal/mol

---

### Tl4MgAl4O12
Space group P1 (No. 1), 21 atoms in the conventional cell
Cell: a = 5.695 Å, b = 5.910 Å, c = 8.088 Å, α = 84.41 °, β = 78.19 °, γ = 85.18 °
Mg ×1 at 0.2477 0.2489 0.2057; neighbours 5 O at 1.92–2.42 Å
Al ×1 at 0.7937 0.4152 0.9524; neighbours 4 O at 1.75–1.84 Å
Al ×1 at 0.9512 0.5245 0.5172; neighbours 5 O at 1.81–2.04 Å
Al ×1 at 0.5872 0.9369 0.9120; neighbours 4 O at 1.74–1.83 Å
Al ×1 at 0.6638 0.0684 0.5097; neighbours 5 O at 1.79–1.93 Å
Tl ×1 at 0.1379 0.0115 0.6426; neighbours 6 O at 2.06–2.61 Å
Tl ×1 at 0.3673 0.4912 0.7978; neighbours 6 O at 2.11–2.70 Å
Tl ×1 at 0.4788 0.6897 0.3383; neighbours 5 O at 2.02–2.46 Å
Tl ×1 at 0.0130 0.8660 0.1309; neighbours 5 O at 2.46–2.98 Å
O ×1 at 0.1918 0.5449 0.2919; neighbours 1 Mg at 1.92 Å, 2 Tl at 2.02–2.46 Å, 1 Al at 2.04 Å
O ×1 at 0.4084 0.2249 0.6354; neighbours 1 Al at 1.83 Å, 2 Tl at 2.06–2.11 Å
O ×1 at 0.0802 0.3491 0.9970; neighbours 1 Al at 1.75 Å, 1 Mg at 2.12 Å, 2 Tl at 2.21–2.98 Å
O ×1 at 0.3208 0.8380 0.8707; neighbours 1 Al at 1.77 Å, 3 Tl at 2.17–2.46 Å
O ×1 at 0.1900 0.6558 0.5900; neighbours 1 Al at 1.84 Å, 3 Tl at 2.17–2.34 Å
O ×1 at 0.4328 0.0521 0.3672; neighbours 1 Al at 1.93 Å, 1 Mg at 2.06 Å, 2 Tl at 2.17–2.50 Å
O ×1 at 0.7733 0.9744 0.7139; neighbours 2 Al at 1.74–1.90 Å, 1 Tl at 2.06 Å
O ×1 at 0.5721 0.1994 0.0135; neighbours 2 Al at 1.81–1.83 Å, 1 Mg at 2.18 Å, 1 Tl at 2.70 Å
O ×1 at 0.9014 0.2549 0.4353; neighbours 2 Al at 1.79–1.85 Å, 1 Mg at 2.42 Å, 1 Tl at 2.61 Å
O ×1 at 0.6853 0.6888 0.0398; neighbours 2 Al at 1.83 Å, 2 Tl at 2.46–2.48 Å
O ×1 at 0.7594 0.7608 0.4517; neighbours 2 Al at 1.81–1.93 Å, 2 Tl at 2.09–2.74 Å
O ×1 at 0.7814 0.4672 0.7369; neighbours 2 Al at 1.75–1.86 Å, 1 Tl at 2.30 Å
Volume 264.6 Å³ per formula unit, formation energy −1015 kcal/mol